Mixtures of solids and their lowest-energy products at 0 K (computed, from a machine-learned potential)

2 In2Se3 + 3 Ti → 2 In + 2 InSe + Ti3Se4   -5.39 ± 0.5 eV
CaO + Li2O: no products of lower energy found
TiO2 + GeO2: no products of lower energy found
IrF3 + ThF4: no products of lower energy found
AuF3 + CuF2 → CuAuF5   -0.16 ± 0.05 eV
LuBr3 + DyBr3: no products of lower energy found
FeI2 + SmI3: no products of lower energy found
US3 + CaS: no products of lower energy found

* * *

PrBr3 + CoBr2: no products of lower energy found

BeCl2 + Pt: no products of lower energy found